# Relaxed crystal structures (calculated, ±1.5 kcal/mol per atom)

### MgNiHO2
Space group Cm (No. 8), 10 atoms in the conventional cell
Cell: a = 6.044 Å, b = 2.985 Å, c = 5.727 Å, β = 105.97 °
Mg ×2; neighbours 4 O at 1.96–1.98 Å
Ni ×2; neighbours 4 O at 2.05–2.16 Å
H ×2; neighbours 1 O at 0.97 Å
O ×2; neighbours 1 H at 0.97 Å, 1 Mg at 1.98 Å, 2 Ni at 2.05 Å
O ×2; neighbours 3 Mg at 1.96–1.98 Å, 2 Ni at 2.16 Å
Volume 49.7 Å³ per formula unit, formation energy -174 kcal/mol

### ErThRu2
Space group Fm-3m (No. 225), 16 atoms in the conventional cell
Cell: a = 6.869 Å
Er ×4; neighbours 8 Ru at 2.97 Å, 6 Th at 3.43 Å
Th ×4; neighbours 8 Ru at 2.97 Å, 6 Er at 3.43 Å, 12 Th at 4.86 Å
Ru ×8; neighbours 4 Th at 2.97 Å, 4 Er at 2.97 Å, 6 Ru at 3.43 Å
Volume 81.0 Å³ per formula unit, formation energy -39 kcal/mol
Same arrangement of atoms: PaCu2Ga, MgLuRh2